# Relaxed crystal structures (computed, machine-learned potential, ±0.03 eV per atom)

### NaCa2Zr2PS5O24
Space group P1 (No. 1), 105 atoms in the conventional cell
Cell: a = 8.860 Å, b = 8.860 Å, c = 23.561 Å, α = 89.84 °, β = 89.97 °, γ = 60.01 °
Na: neighbours 6 O at 2.33–2.74 Å
Ca: neighbours 6 O at 2.20–2.42 Å
Zr: neighbours 6 O at 1.95–2.18 Å
P: neighbours 4 O at 1.49–1.58 Å
S: neighbours 4 O at 1.43–1.52 Å
O: neighbours 0 to 1 P at 1.49–1.58 Å, 0 to 1 Zr at 1.95–2.18 Å, 0 to 1 S at 1.43–1.52 Å, 0 to 1 Ca at 2.20–2.42 Å, 0 to 1 Na at 2.33–2.74 Å
Volume 534.0 Å³ per formula unit, formation energy −83.55 eV per formula unit

---

### NaCaZr3P3S3O24
Space group P1 (No. 1), 105 atoms in the conventional cell
Cell: a = 8.840 Å, b = 8.851 Å, c = 22.919 Å, α = 89.78 °, β = 89.98 °, γ = 60.13 °
Na: neighbours 6 to 7 O at 2.34–2.97 Å
Ca: neighbours 6 O at 2.19–2.38 Å
Zr: neighbours 6 O at 1.97–2.17 Å
P: neighbours 4 O at 1.48–1.56 Å
S: neighbours 4 O at 1.44–1.49 Å
O: neighbours 0 to 1 S at 1.44–1.49 Å, 0 to 1 Zr at 1.97–2.17 Å, 0 to 1 P at 1.48–1.56 Å, 0 to 1 Ca at 2.19–2.38 Å, 0 to 1 Na at 2.34–2.97 Å
Volume 518.4 Å³ per formula unit, formation energy −92.67 eV per formula unit

---

### NaCaZrPS2O12
Space group Cc (No. 9), 216 atoms in the conventional cell
Cell: a = 15.321 Å, b = 9.016 Å, c = 23.124 Å, β = 91.21 °
Na ×4 at 0.0537 0.9746 0.5002; neighbours 5 O at 2.34–3.01 Å
Na ×4 at 0.4275 0.9707 0.8228; neighbours 5 O at 2.32–2.77 Å
Na ×4 at 0.5862 0.8482 0.1503; neighbours 6 O at 2.28–2.78 Å
Ca ×4 at 0.4967 0.5195 0.6480; neighbours 6 O at 2.20–2.29 Å
Ca ×4 at 0.3260 0.9905 0.9707; neighbours 6 O at 2.25–2.32 Å
Ca ×4 at 0.6632 0.0096 0.3054; neighbours 6 O at 2.23–2.31 Å
Zr ×4 at 0.0025 0.0013 0.3547; neighbours 6 O at 2.01–2.14 Å
Zr ×4 at 0.3300 0.0103 0.6837; neighbours 6 O at 2.01–2.18 Å
Zr ×4 at 0.6695 0.9858 0.0171; neighbours 6 O at 1.97–2.15 Å
P ×4 at 0.4839 0.7806 0.2505; neighbours 4 O at 1.49–1.57 Å
P ×4 at 0.1904 0.8581 0.5768; neighbours 4 O at 1.50–1.57 Å
P ×4 at 0.5270 0.8344 0.9114; neighbours 4 O at 1.50–1.57 Å
S ×4 at 0.1511 0.8752 0.2553; neighbours 4 O at 1.44–1.50 Å
S ×4 at 0.3576 0.3286 0.2536; neighbours 4 O at 1.44–1.51 Å
S ×4 at 0.3243 0.2973 0.5832; neighbours 4 O at 1.44–1.51 Å
S ×4 at 0.4809 0.8868 0.5842; neighbours 4 O at 1.43–1.51 Å
S ×4 at 0.6539 0.2690 0.9174; neighbours 4 O at 1.43–1.51 Å
S ×4 at 0.8193 0.8743 0.9180; neighbours 4 O at 1.43–1.50 Å
O ×4 at 0.4787 0.6819 0.3058; neighbours 1 P at 1.56 Å, 1 Zr at 2.01 Å
O ×4 at 0.1133 0.9486 0.3073; neighbours 1 S at 1.50 Å, 1 Zr at 2.10 Å
O ×4 at 0.4184 0.3651 0.3038; neighbours 1 S at 1.51 Å, 1 Zr at 2.12 Å
O ×4 at 0.4977 0.3122 0.6979; neighbours 1 P at 1.49 Å, 1 Ca at 2.20 Å, 1 Na at 2.28 Å
O ×4 at 0.8816 0.0897 0.7030; neighbours 1 S at 1.44 Å, 1 Ca at 2.28 Å
O ×4 at 0.5822 0.6499 0.7128; neighbours 1 S at 1.44 Å, 1 Ca at 2.29 Å
O ×4 at 0.3161 0.2057 0.6372; neighbours 1 S at 1.51 Å, 1 Zr at 2.07 Å
O ×4 at 0.4456 0.9578 0.6377; neighbours 1 S at 1.51 Å, 1 Zr at 2.14 Å, 1 Na at 2.78 Å
O ×4 at 0.2613 0.8969 0.6237; neighbours 1 P at 1.56 Å, 1 Zr at 2.01 Å
O ×4 at 0.3366 0.7989 0.0344; neighbours 1 S at 1.44 Å, 1 Ca at 2.27 Å
O ×4 at 0.2076 0.0710 0.0196; neighbours 1 P at 1.50 Å, 1 Ca at 2.27 Å, 1 Na at 2.43 Å
O ×4 at 0.4199 0.1008 0.0365; neighbours 1 S at 1.43 Å, 1 Ca at 2.30 Å
O ×4 at 0.6457 0.1946 0.9748; neighbours 1 S at 1.50 Å, 1 Zr at 2.15 Å
O ×4 at 0.7818 0.9405 0.9718; neighbours 1 S at 1.50 Å, 1 Zr at 2.07 Å
O ×4 at 0.5940 0.8806 0.9604; neighbours 1 P at 1.57 Å, 1 Zr at 1.97 Å
O ×4 at 0.6336 0.8330 0.3715; neighbours 1 S at 1.43 Å, 1 Ca at 2.26 Å
O ×4 at 0.5601 0.1318 0.3523; neighbours 1 P at 1.50 Å, 1 Ca at 2.23 Å, 1 Na at 2.32 Å
O ×4 at 0.7726 0.0705 0.3681; neighbours 1 S at 1.43 Å, 1 Ca at 2.26 Å
O ×4 at 0.5855 0.6112 0.4166; neighbours 1 S at 1.51 Å, 1 Zr at 2.14 Å, 1 Na at 2.35 Å
O ×4 at 0.5190 0.3372 0.4168; neighbours 1 P at 1.56 Å, 1 Zr at 2.07 Å, 1 Na at 2.34 Å
O ×4 at 0.9108 0.0697 0.4167; neighbours 1 S at 1.49 Å, 1 Zr at 2.12 Å, 1 Na at 3.01 Å
O ×4 at 0.8953 0.9019 0.5898; neighbours 1 S at 1.44 Å, 1 Ca at 2.29 Å
O ×4 at 0.5054 0.7348 0.5955; neighbours 1 S at 1.44 Å, 1 Ca at 2.29 Å
O ×4 at 0.6002 0.3979 0.5975; neighbours 1 P at 1.52 Å, 1 Ca at 2.27 Å, 2 Na at 2.45–2.54 Å
O ×4 at 0.3949 0.1346 0.7455; neighbours 1 P at 1.57 Å, 1 Zr at 2.06 Å, 1 Na at 2.36 Å
O ×4 at 0.3702 0.8345 0.7430; neighbours 1 S at 1.50 Å, 1 Zr at 2.18 Å, 1 Na at 2.37 Å
O ×4 at 0.2158 0.0167 0.7319; neighbours 1 S at 1.50 Å, 1 Zr at 2.10 Å
O ×4 at 0.2389 0.8371 0.9132; neighbours 1 S at 1.44 Å, 1 Ca at 2.32 Å
O ×4 at 0.3197 0.2147 0.9221; neighbours 1 S at 1.44 Å, 1 Ca at 2.31 Å
O ×4 at 0.4405 0.9091 0.9204; neighbours 1 P at 1.50 Å, 1 Ca at 2.25 Å, 1 Na at 2.33 Å
O ×4 at 0.7403 0.1213 0.0773; neighbours 1 S at 1.48 Å, 1 Zr at 2.13 Å
O ×4 at 0.6925 0.8151 0.0721; neighbours 1 P at 1.57 Å, 1 Zr at 2.02 Å, 1 Na at 2.48 Å
O ×4 at 0.5615 0.0243 0.0731; neighbours 1 S at 1.50 Å, 1 Zr at 2.15 Å, 1 Na at 2.41 Å
O ×4 at 0.5539 0.8980 0.2560; neighbours 1 P at 1.51 Å, 1 Ca at 2.25 Å, 2 Na at 2.55–2.77 Å
O ×4 at 0.6970 0.2417 0.2712; neighbours 1 S at 1.44 Å, 1 Ca at 2.30 Å
O ×4 at 0.7684 0.8533 0.2694; neighbours 1 S at 1.44 Å, 1 Ca at 2.31 Å
Volume 266.1 Å³ per formula unit, formation energy −44.89 eV per formula unit

---

### Na3Ca3ZrPS5O24
Space group P1 (No. 1), 111 atoms in the conventional cell
Cell: a = 8.902 Å, b = 8.966 Å, c = 22.705 Å, α = 89.66 °, β = 89.34 °, γ = 60.64 °
Na: neighbours 6 to 8 O at 2.26–2.99 Å
Ca: neighbours 6 to 7 O at 2.16–2.63 Å
Zr: neighbours 6 O at 1.96–2.17 Å
P: neighbours 4 O at 1.49–1.60 Å
S: neighbours 4 O at 1.44–1.51 Å
O: neighbours 0 to 1 S at 1.44–1.51 Å, 0 to 2 Ca at 2.16–2.63 Å, 0 to 2 Na at 2.26–2.99 Å, 0 to 1 P at 1.49–1.60 Å, 0 to 1 Zr at 1.96–2.17 Å
Volume 526.5 Å³ per formula unit, formation energy −89.05 eV per formula unit

---

### Na8CaSn3Si4P2O24
Space group P1 (No. 1), 126 atoms in the conventional cell
Cell: a = 8.979 Å, b = 9.006 Å, c = 21.926 Å, α = 89.73 °, β = 89.55 °, γ = 60.24 °
Na: neighbours 6 to 8 O at 2.22–3.00 Å
Ca: neighbours 6 to 7 O at 2.15–3.00 Å
Si: neighbours 4 O at 1.57–1.66 Å
Sn: neighbours 6 O at 1.96–2.20 Å
P: neighbours 4 O at 1.50–1.58 Å
O: neighbours 0 to 1 P at 1.50–1.58 Å, 0 to 1 Ca at 2.15–3.00 Å, 1 to 3 Na at 2.22–3.00 Å, 0 to 1 Sn at 1.96–2.20 Å, 0 to 1 Si at 1.57–1.66 Å
Volume 513.1 Å³ per formula unit, formation energy −108.64 eV per formula unit

---

### Na5Ca2Ta2SiP5O24
Space group P1 (No. 1), 117 atoms in the conventional cell
Cell: a = 8.886 Å, b = 8.911 Å, c = 22.205 Å, α = 88.74 °, β = 89.40 °, γ = 60.36 °
Na: neighbours 5 to 8 O at 2.16–3.04 Å
Ca: neighbours 6 to 7 O at 2.12–2.91 Å
Ta: neighbours 6 O at 1.87–2.15 Å
Si: neighbours 4 O at 1.57–1.70 Å
P: neighbours 4 O at 1.48–1.62 Å
O: neighbours 0 to 1 P at 1.48–1.62 Å, 0 to 1 Ta at 1.87–2.15 Å, 0 to 3 Na at 2.16–3.04 Å, 0 to 2 Ca at 2.12–2.91 Å, 0 to 1 Si at 1.57–1.70 Å
Volume 509.3 Å³ per formula unit, formation energy −109.36 eV per formula unit

---

### Na15Ca4Ta8Si9P9O72
Space group P1 (No. 1), 117 atoms in the conventional cell
Cell: a = 8.880 Å, b = 8.918 Å, c = 22.128 Å, α = 89.69 °, β = 89.77 °, γ = 60.43 °
Na: neighbours 5 to 8 O at 2.20–3.02 Å
Ca: neighbours 6 O at 2.14–2.42 Å
Ta: neighbours 6 O at 1.88–2.14 Å
Si: neighbours 4 O at 1.56–1.69 Å
P: neighbours 4 O at 1.48–1.59 Å
O: neighbours 0 to 1 P at 1.48–1.59 Å, 0 to 1 Ca at 2.14–2.42 Å, 0 to 3 Na at 2.20–3.02 Å, 0 to 1 Ta at 1.88–2.14 Å, 0 to 1 Si at 1.56–1.69 Å
Volume 1524.0 Å³ per formula unit, formation energy −335.08 eV per formula unit

---

### Na3CaTa5Si3P6O36
Space group P3c1 (No. 158), 108 atoms in the conventional cell
Cell: a = 8.716 Å, c = 22.268 Å
Na ×2 at 0.0000 0.0000 0.4995; neighbours 6 O at 2.50–2.58 Å
Na ×2 at 0.6667 0.3333 0.8334; neighbours 6 O at 2.38–2.59 Å
Na ×2 at 0.3333 0.6667 0.1619; neighbours 6 O at 2.44–2.55 Å
Ca ×2 at 0.6667 0.3333 0.6951; neighbours 6 O at 2.22–2.31 Å
Ta ×2 at 0.0000 0.0000 0.3573; neighbours 6 O at 1.93–1.96 Å
Ta ×2 at 0.0000 0.0000 0.6453; neighbours 6 O at 1.94–2.00 Å
Ta ×2 at 0.6667 0.3333 0.9799; neighbours 6 O at 1.93–2.00 Å
Ta ×2 at 0.3333 0.6667 0.0148; neighbours 6 O at 1.90–2.01 Å
Ta ×2 at 0.3333 0.6667 0.3084; neighbours 6 O at 1.90–2.05 Å
Si ×6 at 0.6194 0.6608 0.9134; neighbours 4 O at 1.61–1.62 Å
P ×6 at 0.2782 0.9877 0.2523; neighbours 4 O at 1.48–1.57 Å
P ×6 at 0.9625 0.3359 0.5856; neighbours 4 O at 1.48–1.56 Å
O ×6 at 0.1497 0.9506 0.3044; neighbours 1 P at 1.53 Å, 1 Ta at 1.96 Å
O ×6 at 0.8097 0.9889 0.6937; neighbours 1 P at 1.57 Å, 1 Ta at 1.94 Å
O ×6 at 0.8997 0.3655 0.6436; neighbours 1 P at 1.48 Å, 1 Ca at 2.22 Å
O ×6 at 0.4658 0.3013 0.0323; neighbours 1 P at 1.55 Å, 1 Ta at 2.00 Å
O ×6 at 0.5357 0.7119 0.9691; neighbours 1 Si at 1.61 Å, 1 Ta at 1.90 Å
O ×6 at 0.1355 0.6383 0.3537; neighbours 1 Si at 1.62 Å, 1 Ta at 1.90 Å
O ×6 at 0.9899 0.8143 0.4076; neighbours 1 Si at 1.62 Å, 1 Ta at 1.93 Å, 1 Na at 2.58 Å
O ×6 at 0.9884 0.1708 0.5879; neighbours 1 P at 1.56 Å, 1 Ta at 2.00 Å, 1 Na at 2.50 Å
O ×6 at 0.7104 0.1565 0.7619; neighbours 1 P at 1.48 Å, 1 Ca at 2.31 Å, 1 Na at 2.38 Å
O ×6 at 0.6156 0.4778 0.9273; neighbours 1 Si at 1.61 Å, 1 Ta at 1.93 Å, 1 Na at 2.59 Å
O ×6 at 0.3527 0.4975 0.0713; neighbours 1 P at 1.54 Å, 1 Ta at 2.01 Å, 1 Na at 2.55 Å
O ×6 at 0.3027 0.8252 0.2473; neighbours 1 P at 1.54 Å, 1 Ta at 2.05 Å, 1 Na at 2.44 Å
Volume 732.6 Å³ per formula unit, formation energy −156.14 eV per formula unit